# Relaxed crystal structures (computed, machine-learned potential, ±1.2 kcal/mol per atom)

### Na2MgMn2O8
Space group Amm2 (No. 38), 26 atoms in the conventional cell
Cell: a = 7.286 Å, b = 5.442 Å, c = 9.917 Å
Na ×4 at 0.7470 0.5000 0.4104; neighbours 7 O at 2.33–2.90 Å
Mg ×2 at 0.0000 0.0000 0.1745; neighbours 4 O at 1.93–1.99 Å
Mn ×2 at 0.0000 0.0000 0.4422; neighbours 4 O at 1.68–1.70 Å
Mn ×2 at 0.5000 0.5000 0.0874; neighbours 4 O at 1.61 Å
O ×4 at 0.5000 0.7563 0.4935; neighbours 1 Mn at 1.62 Å, 2 Na at 2.42 Å
O ×4 at 0.0000 0.2341 0.0289; neighbours 1 Mn at 1.68 Å, 1 Mg at 1.93 Å, 2 Na at 2.53 Å
O ×4 at 0.1752 0.0000 0.3286; neighbours 1 Mn at 1.70 Å, 1 Mg at 1.99 Å, 2 Na at 2.90 Å
O ×4 at 0.6810 0.5000 0.1803; neighbours 1 Mn at 1.61 Å, 1 Na at 2.33 Å
Volume 196.6 Å³ per formula unit, formation energy -487 kcal/mol

---

### Na2MgMn4O8
Space group I-4m2 (No. 119), 30 atoms in the conventional cell
Cell: a = 5.710 Å, c = 12.554 Å
Na ×2 at 0.5000 0.0000 0.2500; neighbours 4 O at 2.59 Å
Na ×2 at 0.0000 0.0000 0.5000; neighbours 4 O at 2.28 Å
Mg ×2 at 0.5000 0.0000 0.7500; neighbours 4 O at 1.98 Å
Mn ×8 at 0.7495 0.5000 0.4191; neighbours 5 O at 1.92–2.10 Å
O ×8 at 0.5000 0.7242 0.4137; neighbours 3 Mn at 1.92–2.10 Å, 1 Na at 2.59 Å
O ×8 at 0.0000 0.7100 0.3757; neighbours 2 Mn at 1.94 Å, 1 Mg at 1.98 Å, 1 Na at 2.28 Å
Volume 204.6 Å³ per formula unit, formation energy -656 kcal/mol

---

### Mg6NbMn
Space group Amm2 (No. 38), 16 atoms in the conventional cell
Cell: a = 4.870 Å, b = 6.065 Å, c = 10.966 Å
Mg ×4 at 0.5000 0.2609 0.0805; neighbours 8 Mg at 2.90–3.16 Å, 2 Mn at 2.93–3.34 Å, 2 Nb at 3.06 Å
Mg ×2 at 0.5000 0.0000 0.3268; neighbours 10 Mg at 2.99–3.14 Å, 2 Mn at 3.04 Å
Mg ×4 at 0.0000 0.7443 0.4229; neighbours 8 Mg at 2.96–3.20 Å, 2 Nb at 3.00–3.27 Å, 2 Mn at 3.10 Å
Mg ×2 at 0.0000 0.0000 0.1681; neighbours 10 Mg at 2.99–3.20 Å, 2 Nb at 3.04 Å
Mn ×2 at 0.5000 0.5000 0.3127; neighbours 2 Nb at 2.81 Å, 10 Mg at 2.93–3.34 Å
Nb ×2 at 0.0000 0.5000 0.1854; neighbours 2 Mn at 2.81 Å, 10 Mg at 3.00–3.27 Å
Volume 161.9 Å³ per formula unit, formation energy 33 kcal/mol

---

### MgMn6Nb4O18
Space group P1 (No. 1), 29 atoms in the conventional cell
Cell: a = 5.369 Å, b = 5.373 Å, c = 14.849 Å, α = 80.49 °, β = 86.26 °, γ = 60.06 °
Mg ×1 at 0.3223 0.3621 0.5349; neighbours 5 O at 1.89–2.53 Å
Mn ×1 at 0.6134 0.4355 0.3171; neighbours 6 O at 1.88–2.62 Å
Mn ×1 at 0.7342 0.6506 0.0174; neighbours 6 O at 2.08–2.28 Å
Mn ×1 at 0.9112 0.9590 0.5316; neighbours 5 O at 1.97–2.23 Å, 1 Mn at 2.76 Å
Mn ×1 at 0.3157 0.9996 0.4150; neighbours 5 O at 2.03–2.20 Å, 1 Mn at 2.76 Å
Mn ×1 at 0.3981 0.3314 0.9930; neighbours 6 O at 2.15–2.37 Å
Mn ×1 at 0.6826 0.8185 0.8190; neighbours 6 O at 1.84–2.52 Å
Nb ×1 at 0.0753 0.9282 0.1318; neighbours 5 O at 1.83–2.24 Å
Nb ×1 at 0.0519 0.0805 0.8615; neighbours 6 O at 1.89–2.21 Å
Nb ×1 at 0.9246 0.7565 0.3349; neighbours 6 O at 1.95–2.13 Å
Nb ×1 at 0.9381 0.2835 0.6657; neighbours 6 O at 1.84–2.19 Å
O ×1 at 0.7334 0.0142 0.9130; neighbours 3 Mn at 1.99–2.28 Å, 1 Nb at 2.00 Å
O ×1 at 0.3854 0.9602 0.0879; neighbours 1 Nb at 1.83 Å, 2 Mn at 2.14–2.27 Å
O ×1 at 0.7539 0.4746 0.7689; neighbours 2 Nb at 1.92–2.21 Å, 1 Mn at 1.96 Å
O ×1 at 0.9329 0.9254 0.7587; neighbours 1 Mn at 1.84 Å, 2 Nb at 2.12–2.19 Å
O ×1 at 0.4033 0.7490 0.9127; neighbours 1 Nb at 1.92 Å, 3 Mn at 2.11–2.37 Å
O ×1 at 0.1988 0.6795 0.4310; neighbours 1 Nb at 1.96 Å, 1 Mg at 1.96 Å, 3 Mn at 2.08–2.62 Å
O ×1 at 0.8717 0.0953 0.2475; neighbours 2 Nb at 1.96–2.06 Å, 1 Mn at 2.06 Å
O ×1 at 0.7635 0.2514 0.0694; neighbours 1 Nb at 1.86 Å, 2 Mn at 2.09–2.15 Å
O ×1 at 0.2180 0.0590 0.5585; neighbours 1 Mg at 1.95 Å, 2 Mn at 2.05–2.20 Å, 1 Nb at 2.18 Å
O ×1 at 0.9459 0.3780 0.3771; neighbours 2 Mn at 1.91–2.03 Å, 1 Nb at 1.97 Å
O ×1 at 0.5532 0.8166 0.2967; neighbours 2 Mn at 1.88–2.17 Å, 1 Nb at 1.96 Å
O ×1 at 0.6467 0.0878 0.4132; neighbours 3 Mn at 2.05–2.13 Å, 1 Nb at 2.13 Å, 1 Mg at 2.53 Å
O ×1 at 0.2857 0.0935 0.7543; neighbours 2 Nb at 1.98–2.06 Å, 1 Mn at 2.07 Å
O ×1 at 0.0801 0.6432 0.0759; neighbours 1 Nb at 1.85 Å, 2 Mn at 2.08–2.19 Å
O ×1 at 0.0441 0.3691 0.9206; neighbours 1 Nb at 1.89 Å, 3 Mn at 2.15–2.52 Å
O ×1 at 0.9798 0.5888 0.6056; neighbours 1 Nb at 1.84 Å, 1 Mn at 1.97 Å, 1 Mg at 1.98 Å
O ×1 at 0.6477 0.2979 0.5980; neighbours 1 Nb at 1.87 Å, 1 Mg at 1.89 Å, 1 Mn at 2.03 Å
O ×1 at 0.2467 0.5798 0.2537; neighbours 2 Nb at 1.95–2.24 Å, 1 Mn at 1.96 Å
Volume 366.0 Å³ per formula unit, formation energy -1602 kcal/mol